Crystal structures (computed, ±0.05 eV per atom)

LiGdC4O10
Space group P2/c (No. 13), 64 atoms in the conventional cell
Cell: a = 12.018 Å, b = 7.295 Å, c = 9.299 Å, β = 95.85 °
Li ×4 at 0.1875 0.6987 0.5548; neighbours 4 O at 1.95–2.14 Å
Gd ×4 at 0.2453 0.2281 0.6694; neighbours 8 O at 2.34–2.46 Å
C ×4 at 0.2214 0.1643 0.3305; neighbours 2 O at 1.25 Å, 1 C at 1.54 Å
C ×2 at 0.5000 0.1285 0.7500; neighbours 2 O at 1.25 Å, 1 C at 1.54 Å
C ×2 at 0.5000 0.3393 0.7500; neighbours 2 O at 1.25 Å, 1 C at 1.54 Å
C ×4 at 0.2126 0.6258 0.8424; neighbours 2 O at 1.25 Å, 1 C at 1.54 Å
C ×4 at 0.0207 0.2221 0.8315; neighbours 2 O at 1.24–1.26 Å, 1 C at 1.55 Å
O ×4 at 0.2311 0.4406 0.4667; neighbours 1 C at 1.25 Å, 1 Li at 2.14 Å, 1 Gd at 2.43 Å
O ×4 at 0.4068 0.0522 0.7270; neighbours 1 C at 1.25 Å, 1 Gd at 2.34 Å
O ×4 at 0.4063 0.4148 0.7276; neighbours 1 C at 1.25 Å, 1 Gd at 2.38 Å
O ×4 at 0.1251 0.2244 0.8626; neighbours 1 C at 1.26 Å, 1 Li at 1.95 Å, 1 Gd at 2.42 Å
O ×4 at 0.3970 0.7423 0.5350; neighbours 1 O at 1.20 Å
O ×4 at 0.9492 0.2255 0.9193; neighbours 1 C at 1.24 Å, 1 Gd at 2.40 Å
O ×4 at 0.1896 0.5400 0.7267; neighbours 1 C at 1.25 Å, 1 Li at 1.97 Å, 1 Gd at 2.45 Å
O ×4 at 0.1987 0.0962 0.2069; neighbours 1 C at 1.26 Å, 1 Li at 2.05 Å, 1 Gd at 2.46 Å
O ×4 at 0.5036 0.2673 0.4326; neighbours 1 O at 1.20 Å
O ×4 at 0.2521 0.0808 0.4448; neighbours 1 C at 1.25 Å, 1 Gd at 2.36 Å
Volume 202.7 Å³ per formula unit, formation energy −26.82 eV per formula unit

---

CaCu10As4Te4O34
Space group P-1 (No. 2), 53 atoms in the conventional cell
Cell: a = 8.903 Å, b = 8.904 Å, c = 10.290 Å, α = 79.17 °, β = 69.03 °, γ = 87.97 °
Ca ×1 at 0.5000 0.0000 0.5000; neighbours 6 O at 2.23–2.46 Å
Cu ×2 at 0.1910 0.0144 0.1856; neighbours 4 O at 1.88–1.95 Å
Cu ×2 at 0.7013 0.5200 0.1564; neighbours 5 O at 1.91–2.31 Å
Cu ×2 at 0.6010 0.6219 0.4951; neighbours 4 O at 1.80–1.90 Å
Cu ×2 at 0.3121 0.6351 0.1553; neighbours 4 O at 1.90–1.94 Å
Cu ×2 at 0.0724 0.4003 0.1956; neighbours 4 O at 1.89–1.94 Å
Te ×2 at 0.5417 0.8583 0.1626; neighbours 3 O at 1.81–1.93 Å
Te ×2 at 0.8698 0.1765 0.1562; neighbours 3 O at 1.79–1.94 Å
As ×2 at 0.9261 0.7367 0.2254; neighbours 4 O at 1.66–1.71 Å
As ×2 at 0.4242 0.2798 0.2164; neighbours 4 O at 1.68–1.70 Å
O ×2 at 0.0601 0.1869 0.2027; neighbours 2 Cu at 1.89 Å, 1 Te at 1.93 Å
O ×2 at 0.0070 0.9156 0.1728; neighbours 1 As at 1.68 Å, 1 Cu at 1.94 Å
O ×2 at 0.8177 0.7160 0.1247; neighbours 1 As at 1.69 Å, 1 Cu at 1.97 Å
O ×2 at 0.8742 0.3913 0.1667; neighbours 2 Cu at 1.90 Å, 1 Te at 1.94 Å
O ×2 at 0.3262 0.8463 0.1602; neighbours 2 Cu at 1.88–1.90 Å, 1 Te at 1.93 Å
O ×2 at 0.0852 0.6178 0.1837; neighbours 1 As at 1.71 Å, 2 Cu at 1.92–1.94 Å
O ×2 at 0.5313 0.6500 0.1399; neighbours 2 Cu at 1.91 Å, 1 Te at 1.92 Å
O ×2 at 0.5927 0.4725 0.4010; neighbours 3 Cu at 1.80–2.31 Å
O ×2 at 0.6105 0.3473 0.1101; neighbours 1 As at 1.68 Å, 1 Cu at 1.97 Å
O ×2 at 0.3876 0.1196 0.1679; neighbours 1 As at 1.68 Å, 1 Cu at 1.95 Å
O ×2 at 0.4092 0.2352 0.3867; neighbours 1 As at 1.68 Å, 1 Cu at 1.90 Å, 1 Ca at 2.46 Å
O ×2 at 0.7278 0.0978 0.3279; neighbours 1 Te at 1.79 Å, 1 Ca at 2.23 Å
O ×2 at 0.8155 0.6945 0.3963; neighbours 1 As at 1.66 Å, 1 Cu at 1.88 Å
O ×2 at 0.2875 0.4132 0.1990; neighbours 1 As at 1.70 Å, 2 Cu at 1.94 Å
O ×2 at 0.9610 0.4468 0.4984; neighbours 1 O at 1.21 Å
O ×2 at 0.0547 0.9598 0.4755; neighbours 1 O at 1.20 Å
O ×2 at 0.4961 0.8303 0.3523; neighbours 1 Te at 1.81 Å, 1 Ca at 2.34 Å
Volume 747.6 Å³ per formula unit, formation energy −58.38 eV per formula unit

---

WS
Space group P6_3mc (No. 186), 4 atoms in the conventional cell
Cell: a = 3.000 Å, c = 8.084 Å
W ×2 at 0.3333 0.6667 0.0367; neighbours 4 S at 2.35–2.46 Å
S ×2 at 0.3333 0.6667 0.3403; neighbours 4 W at 2.35–2.46 Å
Volume 31.5 Å³ per formula unit, formation energy −0.57 eV per formula unit

---

TbAs3
Space group P6_3/mmc (No. 194), 8 atoms in the conventional cell
Cell: a = 5.942 Å, c = 5.498 Å
Tb ×2 at 0.6667 0.3333 0.2500; neighbours 12 As at 2.98–3.14 Å, 6 Tb at 4.40 Å
As ×6 at 0.3721 0.1860 0.7500; neighbours 2 As at 2.63 Å, 4 Tb at 2.98–3.14 Å
Volume 84.1 Å³ per formula unit, formation energy −2.35 eV per formula unit